# Relaxed crystal structures (calculated, machine-learned potential, ±5 kJ/mol per atom)

AgBa2Te2F
Space group C2/m (No. 12), 12 atoms in the conventional cell
Cell: a = 6.928 Å, b = 6.892 Å, c = 10.555 Å, β = 99.79 °
Ba ×4 at 0.5741 0.5000 0.7294
Ag ×2 at 0.0000 0.5000 0.0000
Te ×4 at 0.9127 0.5000 0.2305
F ×2 at 0.5000 0.5000 0.5000
Volume 248.3 Å³ per formula unit, formation energy -1100 kJ/mol

---

AgBaZnF7
Space group P2_1/c (No. 14), 40 atoms in the conventional cell
Cell: a = 5.610 Å, b = 9.956 Å, c = 9.671 Å, β = 92.93 °
Ba ×4 at 0.2358 0.3201 0.5033
Zn ×4 at 0.8075 0.3966 0.1914
Ag ×4 at 0.3057 0.6117 0.1839
F ×4 at 0.3718 0.4460 0.8828
F ×4 at 0.1326 0.0596 0.6219
F ×4 at 0.0098 0.7126 0.2463
F ×4 at 0.6016 0.4619 0.6277
F ×4 at 0.2415 0.7989 0.4923
F ×4 at 0.4812 0.7842 0.2478
F ×4 at 0.1021 0.9606 0.1276
Volume 134.9 Å³ per formula unit, formation energy -2330 kJ/mol

---

Ba2AgGa7
Space group P-4m2 (No. 115), 10 atoms in the conventional cell
Cell: a = 4.512 Å, c = 10.871 Å
Ba ×2 at 0.0000 0.5000 0.7468
Ga ×2 at 0.5000 0.0000 0.8709
Ga ×2 at 0.0000 0.5000 0.3686
Ga ×1 at 0.5000 0.5000 0.5000
Ga ×1 at 0.5000 0.5000 0.0000
Ga ×1 at 0.0000 0.0000 0.5000
Ag ×1 at 0.0000 0.0000 0.0000
Volume 221.3 Å³ per formula unit, formation energy -458 kJ/mol

---

AgBa7Ga5Se15
Space group P31c (No. 159), 56 atoms in the conventional cell
Cell: a = 9.976 Å, c = 18.620 Å
Ba ×2 at 0.0000 0.0000 0.8211
Ba ×6 at 0.6477 0.7273 0.5166
Ba ×6 at 0.5754 0.9739 0.7075
Ga ×2 at 0.6667 0.3333 0.5777
Ga ×6 at 0.5373 0.8906 0.9061
Ga ×2 at 0.0000 0.0000 0.6293
Ag ×2 at 0.6667 0.3333 0.8587
Se ×6 at 0.8791 0.6266 0.8633
Se ×6 at 0.5715 0.6890 0.8582
Se ×6 at 0.8961 0.5619 0.5355
Se ×2 at 0.6667 0.3333 0.7021
Se ×2 at 0.0000 0.0000 0.4993
Se ×6 at 0.7705 0.7872 0.6817
Se ×2 at 0.3333 0.6667 0.6070
Volume 802.4 Å³ per formula unit, formation energy -4313 kJ/mol

---

# Relaxed crystal structures (±0.05 eV per atom)

### Ba4Ag3Ge20
Space group Pm-3n (No. 223), 54 atoms in the conventional cell
Cell: a = 10.795 Å
Ba ×6 at 0.2500 0.0000 0.5000; neighbours 16 Ge at 3.63–4.02 Å, 4 Ag at 3.82 Å
Ba ×2 at 0.0000 0.0000 0.0000; neighbours 20 Ge at 3.42–3.55 Å
Ag ×6 at 0.5000 0.0000 0.7500; neighbours 4 Ge at 2.53 Å, 4 Ba at 3.82 Å
Ge ×24 at 0.8077 0.6158 0.5000; neighbours 3 Ge at 2.50 Å, 1 Ag at 2.53 Å, 3 Ba at 3.55–3.63 Å
Ge ×16 at 0.3171 0.6829 0.6829; neighbours 4 Ge at 2.50 Å, 4 Ba at 3.42–4.02 Å
Volume 628.9 Å³ per formula unit, formation energy -7.60 eV per formula unit

### Ba2AgHg
Space group P4/mmm (No. 123), 4 atoms in the conventional cell
Cell: a = 5.776 Å, c = 4.057 Å
Ba ×2 at 0.0000 0.5000 0.0000; neighbours 4 Ag at 3.53 Å, 4 Hg at 3.53 Å, 6 Ba at 4.06–4.08 Å
Ag ×1 at 0.5000 0.5000 0.5000; neighbours 8 Ba at 3.53 Å
Hg ×1 at 0.0000 0.0000 0.5000; neighbours 8 Ba at 3.53 Å
Volume 135.3 Å³ per formula unit, formation energy -1.60 eV per formula unit